# Ba4Ti3O10 polymorphs (calculated, from a machine-learned potential, ±3 kcal/mol)

a) Fmm2, 233.1 Å³ per formula unit, energy above the lowest 0.0 kcal/mol; a = 5.658 Å, b = 29.035 Å, c = 5.676 Å
   Ba: 9 to 12 O at 2.72–2.92 Å
   Ti: 6 O at 1.86–2.15 Å
   O: 1 to 2 Ti at 1.86–2.15 Å, 4 to 5 Ba at 2.72–2.92 Å

b) P1, 232.9 Å³ per formula unit, energy above the lowest 0.2 kcal/mol; a = 4.002 Å, b = 4.004 Å, c = 29.063 Å, α = 90.0 °, β = 90.0 °, γ = 89.9 °
   Ba: 9 to 12 O at 2.72–2.91 Å
   Ti: 6 O at 1.87–2.14 Å
   O: 1 to 2 Ti at 1.87–2.14 Å, 4 to 5 Ba at 2.72–2.91 Å

---

# Ba4ZnTiTa2O12 polymorphs (±7 meV/atom)

a) P4/mmm, 265.0 Å³ per formula unit, relative energy 10 meV/atom
   Ba: 12 O at 2.82–2.91 Å
   Ta: 6 O at 1.93–2.08 Å
   Ti: 6 O at 1.97–2.00 Å
   Zn: 6 O at 2.10–2.13 Å
   O: 1 Ta at 1.93–2.08 Å, 0 to 1 Zn at 2.10–2.13 Å, 4 Ba at 2.82–2.91 Å, 0 to 1 Ti at 1.97–2.00 Å

b) I4_1/amd, 265.4 Å³ per formula unit, relative energy 0 meV/atom
   Ba: 12 O at 2.82–2.90 Å
   Ta: 6 O at 1.91–2.10 Å
   Ti: 6 O at 1.95–2.00 Å
   Zn: 6 O at 2.10–2.17 Å
   O: 1 Ta at 1.91–2.10 Å, 0 to 1 Zn at 2.10–2.17 Å, 4 Ba at 2.82–2.90 Å, 0 to 1 Ti at 1.95–2.00 Å

---

# Ba5Ce4ZrO15 polymorphs

A) C2/m, 409.2 Å³ per formula unit, relative energy 1 meV/atom; a = 20.490 Å, b = 6.125 Å, c = 15.076 Å, β = 120.1 °
   Ba: 11 to 12 O at 2.62–3.53 Å
   Ce: 6 O at 2.21–2.28 Å
   Zr: 6 O at 2.11–2.13 Å
   O: 0 to 1 Zr at 2.11–2.13 Å, 1 to 2 Ce at 2.21–2.28 Å, 3 to 4 Ba at 2.62–3.53 Å
B) Cmmm, 418.5 Å³ per formula unit, relative energy 37 meV/atom; a = 6.183 Å, b = 31.107 Å, c = 4.352 Å
   Ba: 12 O at 2.80–3.54 Å
   Ce: 6 O at 2.19–2.26 Å
   Zr: 6 O at 2.08–2.18 Å
   O: 0 to 2 Ce at 2.19–2.26 Å, 4 Ba at 2.80–3.54 Å, 0 to 2 Zr at 2.08–2.18 Å
C) P-1, 409.3 Å³ per formula unit, relative energy 0 meV/atom; a = 6.122 Å, b = 6.128 Å, c = 25.279 Å, α = 83.1 °, β = 83.2 °, γ = 60.6 °
   Ba: 12 O at 2.63–3.55 Å
   Ce: 6 O at 2.21–2.26 Å
   Zr: 6 O at 2.10–2.12 Å
   O: 1 to 2 Ce at 2.21–2.26 Å, 4 Ba at 2.63–3.55 Å, 0 to 1 Zr at 2.10–2.12 Å

---

# Ba5Co4PtClO13 polymorphs

1) P6_3mc, 344.1 Å³ per formula unit, relative energy 0 meV/atom
   Ba: 9 to 12 O at 2.62–3.40 Å, 0 to 3 Cl at 2.99–3.28 Å
   Co: 4 to 6 O at 1.79–1.94 Å, 0 to 1 Co at 2.47 Å
   Pt: 6 O at 2.00–2.02 Å
   Cl: 5 Ba at 2.99–3.28 Å
   O: 1 to 2 Co at 1.79–1.94 Å, 3 to 4 Ba at 2.62–3.40 Å, 0 to 1 Pt at 2.00–2.02 Å

2) P6_3/mmc, 343.6 Å³ per formula unit, relative energy 6 meV/atom
   Ba: 9 to 12 O at 2.60–3.27 Å, 0 to 3 Cl at 2.96–3.27 Å
   Co: 4 to 6 O at 1.80–1.95 Å
   Pt: 6 O at 2.00 Å
   Cl: 5 Ba at 2.96–3.27 Å
   O: 1 to 2 Co at 1.80–1.95 Å, 0 to 1 Pt at 2.00 Å, 3 to 4 Ba at 2.60–3.27 Å

---

# Ba5Pb4BiO15 polymorphs (±4 kcal/mol)

1) C2/m, 388.1 Å³ per formula unit, relative energy 0.0 kcal/mol; a = 42.945 Å, b = 6.018 Å, c = 6.067 Å, β = 98.1 °
   Ba: 12 O at 2.70–3.37 Å
   Bi: 6 O at 2.10–2.13 Å
   Pb: 6 O at 2.12–2.21 Å
   O: 1 to 2 Pb at 2.12–2.21 Å, 4 Ba at 2.70–3.37 Å, 0 to 1 Bi at 2.10–2.13 Å

2) P-1, 388.1 Å³ per formula unit, relative energy 0.3 kcal/mol; a = 6.028 Å, b = 6.030 Å, c = 24.791 Å, α = 83.2 °, β = 83.2 °, γ = 60.4 °
   Ba: 12 O at 2.70–3.37 Å
   Bi: 6 O at 2.11–2.13 Å
   Pb: 6 O at 2.13–2.20 Å
   O: 1 to 2 Pb at 2.13–2.20 Å, 4 Ba at 2.70–3.37 Å, 0 to 1 Bi at 2.11–2.13 Å

---

# Ba5Sb4 polymorphs (±7 meV/atom)

A) Cmce, 359.3 Å³ per formula unit, energy above the lowest 0 meV/atom
   Ba: 6 Sb at 3.51–3.63 Å, 8 Ba at 4.22–4.26 Å
   Ba: 6 Sb at 3.45–3.81 Å, 10 Ba at 3.99–5.18 Å
   Sb: 1 Sb at 2.90 Å, 8 Ba at 3.62–3.81 Å
   Sb: 7 Ba at 3.45–3.51 Å

B) Pnma, 359.3 Å³ per formula unit, energy above the lowest 0 meV/atom
   Ba: 6 Sb at 3.45–3.80 Å, 10 Ba at 3.98–5.20 Å
   Ba: 6 Sb at 3.45–3.82 Å, 10 Ba at 3.98–5.15 Å
   Ba: 6 Sb at 3.51–3.64 Å, 8 Ba at 4.21–4.27 Å
   Sb: 7 Ba at 3.45–3.52 Å
   Sb: 1 Sb at 2.90 Å, 8 Ba at 3.61–3.82 Å
   Sb: 1 Sb at 2.90 Å, 8 Ba at 3.62–3.80 Å